# Relaxed crystal structures (calculated, machine-learned potential, ±1.2 kcal/mol per atom)

### Ta2WRh
Space group Fm-3m (No. 225), 16 atoms in the conventional cell
Cell: a = 6.373 Å
Ta ×8 at 0.7500 0.2500 0.2500; neighbours 4 W at 2.76 Å, 4 Rh at 2.76 Å, 6 Ta at 3.19 Å
Rh ×4 at 0.5000 0.5000 0.0000; neighbours 8 Ta at 2.76 Å, 6 W at 3.19 Å
W ×4 at 0.5000 0.5000 0.5000; neighbours 8 Ta at 2.76 Å, 6 Rh at 3.19 Å
Volume 64.7 Å³ per formula unit, formation energy -23 kcal/mol

### Tb3Rh2
Space group I4/mcm (No. 140), 140 atoms in the conventional cell
Cell: a = 11.171 Å, c = 25.057 Å
Tb ×32 at 0.5742 0.7049 0.4279; neighbours 6 Rh at 2.87–3.41 Å, 9 Tb at 3.44–3.70 Å
Tb ×32 at 0.7119 0.5790 0.3061; neighbours 6 Rh at 2.75–3.43 Å, 10 Tb at 3.30–4.82 Å
Tb ×8 at 0.3488 0.8488 0.5000; neighbours 5 Rh at 2.70–3.98 Å, 11 Tb at 3.49–4.78 Å
Tb ×8 at 0.0000 0.5000 0.3874; neighbours 6 Rh at 2.86–3.21 Å, 11 Tb at 3.44–3.91 Å
Tb ×4 at 0.0000 0.5000 0.2500; neighbours 4 Rh at 2.91 Å, 10 Tb at 3.44–3.62 Å
Rh ×16 at 0.3193 0.8193 0.3938; neighbours 8 Tb at 2.70–3.24 Å, 1 Rh at 3.30 Å
Rh ×16 at 0.1549 0.6549 0.3127; neighbours 10 Tb at 2.91–3.43 Å, 1 Rh at 3.30 Å
Rh ×8 at 0.5968 0.0968 0.0000; neighbours 9 Tb at 2.84–3.98 Å, 1 Rh at 3.06 Å
Rh ×8 at 0.5000 0.5000 0.3664; neighbours 8 Tb at 2.88–2.94 Å, 2 Rh at 2.92–3.35 Å
Rh ×4 at 0.5000 0.5000 0.5000; neighbours 8 Tb at 3.03 Å, 2 Rh at 3.35 Å
Rh ×4 at 0.5000 0.5000 0.2500; neighbours 8 Tb at 2.89 Å, 2 Rh at 2.92 Å
Volume 111.7 Å³ per formula unit, formation energy -82 kcal/mol

### Tb7Rh3
Space group P6_3mc (No. 186), 20 atoms in the conventional cell
Cell: a = 9.742 Å, c = 6.131 Å
Tb ×2 at 0.6667 0.3333 0.0439; neighbours 3 Rh at 2.80 Å, 12 Tb at 3.50–3.77 Å
Tb ×6 at 0.8752 0.7504 0.2514; neighbours 4 Rh at 2.84–3.64 Å, 11 Tb at 3.58–3.74 Å
Tb ×6 at 0.4590 0.9180 0.0524; neighbours 4 Rh at 2.81–3.43 Å, 11 Tb at 3.36–3.77 Å
Rh ×6 at 0.1892 0.3784 0.3173; neighbours 9 Tb at 2.80–3.64 Å
Volume 252.0 Å³ per formula unit, formation energy -132 kcal/mol